Crystal structures (computed, ±1.2 kcal/mol per atom)

### H13B10Br
Space group P2_1/c (No. 14), 96 atoms in the conventional cell
Cell: a = 12.226 Å, b = 7.597 Å, c = 11.030 Å, β = 115.24 °
B ×4 at 0.3611 0.1554 0.6918; neighbours 1 H at 1.18 Å, 5 B at 1.75–1.78 Å
B ×4 at 0.2294 0.0242 0.6109; neighbours 1 H at 1.18 Å, 5 B at 1.72–1.79 Å
B ×4 at 0.2174 0.2430 0.6598; neighbours 1 H at 1.19 Å, 5 B at 1.74–1.77 Å
B ×4 at 0.3351 0.3858 0.6696; neighbours 1 H at 1.18 Å, 5 B at 1.72–1.79 Å
B ×4 at 0.3450 0.0305 0.5522; neighbours 2 H at 1.18–1.31 Å, 4 B at 1.75–1.98 Å
B ×4 at 0.1889 0.0189 0.4415; neighbours 2 H at 1.34 Å, 3 B at 1.72–1.78 Å, 1 Br at 1.92 Å
B ×4 at 0.1152 0.1719 0.5026; neighbours 2 H at 1.18–1.31 Å, 4 B at 1.74–1.97 Å
B ×4 at 0.1855 0.4108 0.5411; neighbours 2 H at 1.18–1.32 Å, 4 B at 1.75–1.97 Å
B ×4 at 0.3156 0.4483 0.5114; neighbours 3 H at 1.18–1.33 Å, 3 B at 1.72–1.78 Å
B ×4 at 0.4148 0.2697 0.5910; neighbours 2 H at 1.18–1.32 Å, 4 B at 1.75–1.98 Å
H ×4 at 0.4369 0.1045 0.7950; neighbours 1 B at 1.18 Å
H ×4 at 0.2107 0.9023 0.6659; neighbours 1 B at 1.18 Å
H ×4 at 0.1729 0.2620 0.7358; neighbours 1 B at 1.19 Å
H ×4 at 0.3803 0.4826 0.7618; neighbours 1 B at 1.18 Å
H ×4 at 0.4094 0.9131 0.5547; neighbours 1 B at 1.18 Å
H ×4 at 0.0099 0.1600 0.4682; neighbours 1 B at 1.18 Å
H ×4 at 0.1176 0.5270 0.5295; neighbours 1 B at 1.18 Å
H ×4 at 0.3417 0.5801 0.4738; neighbours 1 B at 1.18 Å
H ×4 at 0.5187 0.2820 0.6164; neighbours 1 B at 1.18 Å
H ×4 at 0.2864 0.0744 0.4257; neighbours 2 B at 1.31–1.34 Å
H ×4 at 0.1322 0.1724 0.3936; neighbours 2 B at 1.31–1.34 Å
H ×4 at 0.2008 0.4128 0.4299; neighbours 2 B at 1.32 Å
H ×4 at 0.3570 0.3150 0.4642; neighbours 2 B at 1.32–1.33 Å
Br ×4 at 0.1098 0.8388 0.3107; neighbours 1 B at 1.92 Å
Volume 231.7 Å³ per formula unit, formation energy −52 kcal/mol

---

### K3H12B12Br
Space group P1 (No. 1), 28 atoms in the conventional cell
Cell: a = 7.130 Å, b = 7.278 Å, c = 9.062 Å, α = 92.94 °, β = 109.01 °, γ = 118.43 °
K ×1 at 0.4830 0.6986 0.7199; neighbours 1 H at 2.92 Å, 7 B at 3.02–3.57 Å, 1 Br at 3.35 Å
K ×1 at 0.1248 0.5566 0.2471; neighbours 2 H at 2.88 Å, 5 B at 3.01–3.57 Å, 1 Br at 3.31 Å
K ×1 at 0.6265 0.2669 0.4710; neighbours 2 H at 2.50–2.63 Å, 9 B at 3.02–3.49 Å, 1 Br at 4.16 Å
B ×1 at 0.6603 0.8757 0.4023; neighbours 4 B at 1.58–1.94 Å, 3 K at 3.02–3.57 Å
B ×1 at 0.0861 0.9936 0.4000; neighbours 1 H at 1.20 Å, 6 B at 1.82–2.02 Å, 2 K at 3.19–3.57 Å
B ×1 at 0.9799 0.7412 0.4623; neighbours 5 B at 1.57–1.89 Å, 2 K at 3.01–3.19 Å
B ×1 at 0.2071 0.9334 0.5982; neighbours 5 B at 1.57–1.90 Å, 2 K at 3.16–3.43 Å
B ×1 at 0.7232 0.7220 0.4955; neighbours 4 B at 1.58–1.89 Å, 2 K at 3.02 Å
B ×1 at 0.9186 0.0528 0.6076; neighbours 1 H at 1.20 Å, 5 B at 1.82–1.94 Å, 2 K at 3.15–3.47 Å
B ×1 at 0.7817 0.7518 0.3133; neighbours 1 H at 1.20 Å, 5 B at 1.64–1.92 Å, 1 K at 3.54 Å
B ×1 at 0.0282 0.2013 0.4592; neighbours 4 B at 1.54–1.90 Å, 3 K at 3.15–3.49 Å
B ×1 at 0.1760 0.0614 0.7538; neighbours 1 H at 1.19 Å, 4 B at 1.62–1.85 Å
B ×1 at 0.2024 0.1760 0.5971; neighbours 5 B at 1.54–1.84 Å, 2 K at 3.25–3.36 Å
B ×1 at 0.9655 0.8211 0.6470; neighbours 5 B at 1.60–1.90 Å, 2 K at 3.42–3.49 Å
B ×1 at 0.8089 0.0243 0.2979; neighbours 4 B at 1.63–2.02 Å, 1 Br at 2.02 Å
H ×1 at 0.8513 0.1310 0.6828; neighbours 1 B at 1.20 Å, 1 K at 2.63 Å
H ×1 at 0.2400 0.2490 0.1575; neighbours 1 K at 2.89 Å
H ×1 at 0.0456 0.8262 0.9967
H ×1 at 0.1976 0.0237 0.3199; neighbours 1 B at 1.20 Å, 1 K at 2.50 Å
H ×1 at 0.7894 0.4569 0.8328
H ×1 at 0.1852 0.4739 0.9044
H ×1 at 0.3476 0.3492 0.1639; neighbours 1 K at 2.88 Å
H ×1 at 0.9903 0.8202 0.0550
H ×1 at 0.6699 0.6392 0.1788; neighbours 1 B at 1.20 Å
H ×1 at 0.6849 0.3584 0.8323
H ×1 at 0.2498 0.5923 0.9419; neighbours 1 K at 2.92 Å
H ×1 at 0.2805 0.1521 0.8924; neighbours 1 B at 1.19 Å
Br ×1 at 0.6959 0.0512 0.0694; neighbours 1 B at 2.02 Å, 3 K at 3.31–4.16 Å
Volume 378.8 Å³ per formula unit, formation energy 41 kcal/mol

---

### K3H12B12Br
Space group R-3m (No. 166), 84 atoms in the conventional cell
Cell: a = 9.851 Å, c = 10.972 Å
K ×9 at 0.8333 0.1667 0.6667; neighbours 8 H at 2.83–2.91 Å, 2 Br at 3.38 Å, 6 B at 3.41–3.54 Å
B ×18 at 0.0598 0.1195 0.8780; neighbours 1 H at 1.19 Å, 5 B at 1.77 Å, 2 K at 3.41 Å
B ×18 at 0.7637 0.5275 0.3625; neighbours 1 H at 1.20 Å, 5 B at 1.77 Å, 1 K at 3.54 Å
H ×18 at 0.8984 0.7967 0.2087; neighbours 1 B at 1.19 Å, 2 K at 2.83 Å
H ×18 at 0.8323 0.6645 0.3854; neighbours 1 B at 1.20 Å, 2 K at 2.91 Å
Br ×3 at 0.0000 0.0000 0.5000; neighbours 6 K at 3.38 Å
Volume 307.3 Å³ per formula unit, formation energy −320 kcal/mol

Crystal structures (±0.7 kcal/mol per atom)

### LaB5BrO11
Space group P2_1/c (No. 14), 72 atoms in the conventional cell
Cell: a = 6.566 Å, b = 14.431 Å, c = 12.500 Å, β = 120.87 °
La ×4 at 0.3749 0.2948 0.5857; neighbours 7 O at 2.14–2.69 Å, 1 Br at 3.36 Å
B ×4 at 0.8616 0.2029 0.7773; neighbours 3 O at 1.34–1.41 Å
B ×4 at 0.9619 0.2499 0.6247; neighbours 3 O at 1.34–1.38 Å
B ×4 at 0.6952 0.3314 0.4155; neighbours 4 O at 1.42–1.52 Å
B ×4 at 0.5039 0.5223 0.6541; neighbours 3 O at 1.36–1.38 Å
B ×4 at 0.2685 0.3361 0.3156; neighbours 4 O at 1.42–1.51 Å
Br ×4 at 0.2593 0.0921 0.4321; neighbours 1 La at 3.36 Å
O ×4 at 0.4873 0.2989 0.4181; neighbours 2 B at 1.45 Å, 1 La at 2.55 Å
O ×4 at 0.9195 0.2949 0.5212; neighbours 2 B at 1.34–1.48 Å, 1 La at 2.67 Å
O ×4 at 0.5006 0.4289 0.6654; neighbours 1 B at 1.36 Å, 1 La at 2.14 Å
O ×4 at 0.6824 0.2088 0.7997; neighbours 2 B at 1.34–1.52 Å, 1 La at 2.69 Å
O ×4 at 0.7047 0.4296 0.4119; neighbours 2 B at 1.37–1.42 Å
O ×4 at 0.1892 0.2216 0.7011; neighbours 2 B at 1.36–1.50 Å, 1 La at 2.55 Å
O ×4 at 0.7174 0.5693 0.7107; neighbours 2 B at 1.38–1.42 Å
O ×4 at 0.7927 0.2339 0.6567; neighbours 2 B at 1.38–1.41 Å, 1 La at 2.57 Å
O ×4 at 0.7791 0.4107 0.9592; neighbours 1 O at 1.20 Å
O ×4 at 0.0888 0.3230 0.3558; neighbours 2 B at 1.35–1.51 Å, 1 La at 2.53 Å
O ×4 at 0.7475 0.4908 0.9299; neighbours 1 O at 1.20 Å
Volume 254.2 Å³ per formula unit, formation energy -982 kcal/mol

### Mg2BN2Br
Space group C2/c (No. 15), 24 atoms in the conventional cell
Cell: a = 9.127 Å, b = 6.586 Å, c = 6.466 Å, β = 109.41 °
Mg ×8 at 0.7560 0.1016 0.3363; neighbours 3 N at 2.06–2.09 Å, 2 Br at 2.69–3.04 Å
B ×4 at 0.5000 0.6122 0.7500; neighbours 2 N at 1.34 Å
Br ×4 at 0.5000 0.1302 0.7500; neighbours 4 Mg at 2.69–3.04 Å
N ×8 at 0.8447 0.1121 0.6782; neighbours 1 B at 1.34 Å, 3 Mg at 2.06–2.09 Å
Volume 91.6 Å³ per formula unit, formation energy -173 kcal/mol

### RbNa2B6BrO10
Space group Pnma (No. 62), 80 atoms in the conventional cell
Cell: a = 12.700 Å, b = 9.474 Å, c = 8.437 Å
Rb ×4 at 0.5000 0.5000 0.0000; neighbours 8 O at 2.96–3.54 Å, 2 Br at 3.36 Å
Na ×4 at 0.7992 0.7500 0.7465; neighbours 4 O at 2.45–2.51 Å, 2 Br at 3.09–3.27 Å
Na ×4 at 0.5000 0.5000 0.5000; neighbours 4 O at 2.28–2.48 Å, 2 Br at 3.15 Å
B ×4 at 0.6705 0.2500 0.6093; neighbours 4 O at 1.43–1.51 Å
B ×8 at 0.7348 0.4888 0.5327; neighbours 3 O at 1.35–1.37 Å
B ×8 at 0.8086 0.3864 0.7797; neighbours 4 O at 1.43–1.52 Å
B ×4 at 0.4758 0.2500 0.7001; neighbours 3 O at 1.36 Å
Br ×4 at 0.5563 0.7500 0.7310; neighbours 4 Na at 3.09–3.27 Å, 2 Rb at 3.36 Å
O ×8 at 0.7921 0.5013 0.6689; neighbours 2 B at 1.37–1.45 Å, 1 Na at 2.45 Å, 1 Rb at 3.00 Å
O ×8 at 0.8288 0.6257 0.0051; neighbours 2 B at 1.37–1.47 Å, 2 Na at 2.48–2.51 Å
O ×4 at 0.7708 0.2500 0.7049; neighbours 3 B at 1.51 Å
O ×4 at 0.5821 0.2500 0.7143; neighbours 2 B at 1.36–1.43 Å, 2 Rb at 3.54 Å
O ×8 at 0.9229 0.3752 0.8005; neighbours 2 B at 1.36–1.47 Å, 1 Na at 2.28 Å, 1 Rb at 2.96 Å
O ×8 at 0.7459 0.5944 0.4269; neighbours 2 B at 1.35–1.43 Å, 1 Rb at 3.40 Å
Volume 253.8 Å³ per formula unit, formation energy -1210 kcal/mol

### NaB6S4Br6O8
Space group P2_1/c (No. 14), 100 atoms in the conventional cell
Cell: a = 9.618 Å, b = 20.352 Å, c = 9.953 Å, β = 101.22 °
Na ×4 at 0.1322 0.6599 0.1263; neighbours 6 O at 2.37–2.69 Å, 3 Br at 3.44–3.56 Å
B ×4 at 0.5368 0.4751 0.3482; neighbours 5 B at 1.77–1.79 Å, 1 Br at 1.94 Å
B ×4 at 0.6580 0.5247 0.4649; neighbours 5 B at 1.77–1.79 Å, 1 Br at 1.94 Å
B ×4 at 0.6257 0.4417 0.5062; neighbours 5 B at 1.77 Å, 1 Br at 1.94 Å
B ×4 at 0.4429 0.4236 0.4449; neighbours 5 B at 1.78 Å, 1 Br at 1.94 Å
B ×4 at 0.3622 0.4963 0.3666; neighbours 5 B at 1.78 Å, 1 Br at 1.95 Å
B ×4 at 0.4947 0.5582 0.3788; neighbours 5 B at 1.77 Å, 1 Br at 1.94 Å
S ×4 at 0.8945 0.7675 0.8766; neighbours 2 O at 1.43 Å
S ×4 at 0.7615 0.5982 0.0568; neighbours 2 O at 1.43 Å
S ×4 at 0.0595 0.5986 0.7673; neighbours 2 O at 1.43 Å
S ×4 at 0.3706 0.7729 0.3655; neighbours 2 O at 1.43 Å
Br ×4 at 0.5765 0.4471 0.1730; neighbours 1 B at 1.94 Å
Br ×4 at 0.8379 0.5527 0.4235; neighbours 1 B at 1.94 Å
Br ×4 at 0.7711 0.3745 0.5166; neighbours 1 B at 1.94 Å, 1 Na at 3.56 Å
Br ×4 at 0.3823 0.3354 0.3851; neighbours 1 B at 1.94 Å
Br ×4 at 0.2046 0.4975 0.2106; neighbours 1 B at 1.95 Å, 1 Na at 3.45 Å
Br ×4 at 0.4852 0.6244 0.2370; neighbours 1 B at 1.94 Å, 1 Na at 3.44 Å
O ×4 at 0.9482 0.8031 0.7735; neighbours 1 S at 1.43 Å, 1 Na at 2.62 Å
O ×4 at 0.9967 0.7404 0.9868; neighbours 1 S at 1.43 Å, 1 Na at 2.37 Å
O ×4 at 0.9127 0.5891 0.0898; neighbours 1 S at 1.44 Å, 1 Na at 2.52 Å
O ×4 at 0.7109 0.6610 0.0025; neighbours 1 S at 1.43 Å
O ×4 at 0.1124 0.5966 0.9129; neighbours 1 S at 1.44 Å, 1 Na at 2.46 Å
O ×4 at 0.9797 0.6557 0.7150; neighbours 1 S at 1.43 Å
O ×4 at 0.2590 0.7548 0.2535; neighbours 1 S at 1.44 Å, 1 Na at 2.49 Å
O ×4 at 0.3281 0.7982 0.4857; neighbours 1 S at 1.43 Å, 1 Na at 2.69 Å
Volume 477.8 Å³ per formula unit, formation energy -549 kcal/mol

### NaB24S6Br24O12
Space group P-31c (No. 163), 134 atoms in the conventional cell
Cell: a = 12.735 Å, c = 19.249 Å
Na ×2 at 0.6667 0.3333 0.2500; neighbours 6 O at 2.38 Å
B ×12 at 0.3335 0.7485 0.3205; neighbours 5 B at 1.79–1.81 Å, 1 Br at 1.91 Å
B ×12 at 0.4658 0.7992 0.2663; neighbours 5 B at 1.79–1.81 Å, 1 Br at 1.92 Å
B ×12 at 0.9986 0.9174 0.5706; neighbours 5 B at 1.79–1.81 Å, 1 Br at 1.91 Å
B ×12 at 0.1302 0.9961 0.5166; neighbours 5 B at 1.79–1.81 Å, 1 Br at 1.92 Å
S ×12 at 0.4808 0.1539 0.3942; neighbours 2 O at 1.43 Å
Br ×12 at 0.3338 0.8370 0.4010; neighbours 1 B at 1.91 Å
Br ×12 at 0.6126 0.9483 0.2849; neighbours 1 B at 1.92 Å
Br ×12 at 0.9968 0.8294 0.6517; neighbours 1 B at 1.91 Å
Br ×12 at 0.2756 0.9916 0.5366; neighbours 1 B at 1.92 Å
O ×12 at 0.5048 0.2030 0.3250; neighbours 1 S at 1.44 Å, 1 Na at 2.38 Å
O ×12 at 0.5811 0.1615 0.4324; neighbours 1 S at 1.43 Å
Volume 1351.8 Å³ per formula unit, formation energy -1041 kcal/mol

### Na8Zr6BBr20
Space group Fm-3m (No. 225), 140 atoms in the conventional cell
Cell: a = 15.552 Å
Na ×32 at 0.8605 0.8605 0.8605; neighbours 10 Br at 2.98–3.68 Å
Zr ×24 at 0.6472 0.0000 0.0000; neighbours 1 B at 2.29 Å, 5 Br at 2.70–2.82 Å
B ×4 at 0.0000 0.5000 0.0000; neighbours 6 Zr at 2.29 Å
Br ×48 at 0.0000 0.1720 0.6720; neighbours 2 Zr at 2.70 Å, 4 Na at 3.68 Å
Br ×24 at 0.8285 0.0000 0.0000; neighbours 1 Zr at 2.82 Å, 4 Na at 3.11 Å
Br ×8 at 0.2500 0.2500 0.7500; neighbours 4 Na at 2.98 Å
Volume 940.4 Å³ per formula unit, formation energy -1329 kcal/mol